# Crystal structures (computed, ±0.05 eV/atom)

EuAg2In
Space group Fm-3m (No. 225), 16 atoms in the conventional cell
Cell: a = 7.114 Å
Eu ×4 at 0.5000 0.0000 0.0000
In ×4 at 0.5000 0.0000 0.5000
Ag ×8 at 0.2500 0.7500 0.2500
Volume 90.0 Å³ per formula unit, formation energy -0.278 eV/atom
Same arrangement of atoms: Mg2RhZn, VMn2Ge, Ta2MoPt, MgPdAu2

Li3Cr4P6O24
Space group P1 (No. 1), 37 atoms in the conventional cell
Cell: a = 6.238 Å, b = 8.163 Å, c = 8.553 Å, α = 91.74 °, β = 107.38 °, γ = 105.47 °
Li ×1 at 0.7567 0.7283 0.2940
Li ×1 at 0.9853 0.5003 0.4976
Li ×1 at 0.2321 0.2703 0.7027
Cr ×1 at 0.1293 0.3655 0.0600
Cr ×1 at 0.6382 0.0587 0.3807
Cr ×1 at 0.3711 0.9436 0.6235
Cr ×1 at 0.8746 0.6339 0.9465
P ×1 at 0.6418 0.3542 0.1461
P ×1 at 0.2546 0.7088 0.2859
P ×1 at 0.1238 0.1393 0.3518
P ×1 at 0.8798 0.8573 0.6513
P ×1 at 0.7502 0.2956 0.7150
P ×1 at 0.3556 0.6399 0.8532
O ×1 at 0.8216 0.4044 0.0439
O ×1 at 0.4021 0.3482 0.0198
O ×1 at 0.6265 0.1738 0.1896
O ×1 at 0.0256 0.7340 0.1621
O ×1 at 0.4726 0.8286 0.2630
O ×1 at 0.1238 0.1859 0.1753
O ×1 at 0.7255 0.4879 0.2892
O ×1 at 0.8994 0.9979 0.3369
O ×1 at 0.2531 0.5229 0.2504
O ×1 at 0.3288 0.0528 0.4133
O ×1 at 0.8362 0.7041 0.5378
O ×1 at 0.2384 0.7376 0.4600
O ×1 at 0.7692 0.2728 0.5439
O ×1 at 0.1647 0.2927 0.4643
O ×1 at 0.6776 0.9457 0.5950
O ×1 at 0.7354 0.4756 0.7544
O ×1 at 0.1052 0.9991 0.6600
O ×1 at 0.2668 0.5105 0.7076
O ×1 at 0.8946 0.8145 0.8298
O ×1 at 0.5248 0.1660 0.7294
O ×1 at 0.9711 0.2666 0.8418
O ×1 at 0.3655 0.8199 0.7911
O ×1 at 0.5980 0.6625 0.9767
O ×1 at 0.1805 0.6004 0.9564
Volume 397.7 Å³ per formula unit, formation energy -2.345 eV/atom

Ag2Cr3TaS8
Space group P2 (No. 3), 28 atoms in the conventional cell
Cell: a = 6.897 Å, b = 5.947 Å, c = 13.479 Å, β = 102.87 °
Ta ×2 at 0.2308 0.4701 0.2540
Cr ×2 at 0.9728 0.0082 0.2498
Cr ×2 at 0.4735 0.0070 0.2485
Cr ×2 at 0.7196 0.5045 0.2491
Ag ×1 at 0.0000 0.6736 0.5000
Ag ×1 at 0.5000 0.4215 0.0000
Ag ×1 at 0.0000 0.8751 0.0000
Ag ×1 at 0.5000 0.0007 0.5000
S ×2 at 0.1793 0.1661 0.1389
S ×2 at 0.7674 0.8427 0.3485
S ×2 at 0.2649 0.8368 0.3499
S ×2 at 0.6787 0.1710 0.1484
S ×2 at 0.0152 0.3388 0.3584
S ×2 at 0.4243 0.6736 0.1466
S ×2 at 0.9291 0.6703 0.1507
S ×2 at 0.5277 0.3355 0.3616
Volume 269.5 Å³ per formula unit, formation energy -0.776 eV/atom

Tb3Co6Sn5
Space group Immm (No. 71), 28 atoms in the conventional cell
Cell: a = 4.284 Å, b = 9.609 Å, c = 12.318 Å
Tb ×2 at 0.0000 0.0000 0.0000
Tb ×4 at 0.5000 0.5000 0.8159
Co ×4 at 0.5000 0.7003 0.0000
Co ×8 at 0.0000 0.2737 0.1084
Sn ×8 at 0.0000 0.3425 0.3227
Sn ×2 at 0.0000 0.5000 0.0000
Volume 253.5 Å³ per formula unit, formation energy -0.448 eV/atom

TlInPb2
Space group P1 (No. 1), 4 atoms in the conventional cell
Cell: a = 3.416 Å, b = 5.890 Å, c = 5.945 Å, α = 99.22 °, β = 90.13 °, γ = 106.49 °
Tl ×1 at 0.7508 0.6275 0.5040
In ×1 at 0.5006 0.1253 0.7485
Pb ×1 at 0.9992 0.1243 0.2510
Pb ×1 at 0.2494 0.6228 0.9964
Volume 113.1 Å³ per formula unit, formation energy 0.007 eV/atom

NH
Space group Pmna (No. 53), 32 atoms in the conventional cell
Cell: a = 8.851 Å, b = 3.724 Å, c = 8.616 Å
H ×8 at 0.1637 0.8809 0.2090
H ×8 at 0.2103 0.2001 0.3387
N ×4 at 0.2500 0.0403 0.2500
N ×4 at 0.0000 0.4038 0.8697
N ×2 at 0.5000 0.5000 0.5000
N ×4 at 0.1331 0.5000 0.5000
N ×2 at 0.0000 0.5000 0.5000
Volume 17.7 Å³ per formula unit, formation energy 0.056 eV/atom

KMg3GaH2Si3O12
Space group P1 (No. 1), 22 atoms in the conventional cell
Cell: a = 5.285 Å, b = 5.287 Å, c = 10.390 Å, α = 80.21 °, β = 85.24 °, γ = 60.02 °
K ×1 at 0.0019 0.0015 0.9902
Mg ×1 at 0.6641 0.1646 0.5052
Mg ×1 at 0.3348 0.8289 0.5040
Mg ×1 at 0.0001 0.5026 0.5045
Ga ×1 at 0.3345 0.4084 0.7706
Si ×1 at 0.6673 0.7406 0.7743
Si ×1 at 0.6687 0.5892 0.2335
Si ×1 at 0.3353 0.2535 0.2338
H ×1 at 0.0020 0.1062 0.6897
H ×1 at 0.9813 0.9076 0.3019
O ×1 at 0.0007 0.1354 0.5962
O ×1 at 0.9931 0.8728 0.3950
O ×1 at 0.9777 0.4637 0.8303
O ×1 at 0.0020 0.4484 0.1745
O ×1 at 0.3345 0.4676 0.5947
O ×1 at 0.6659 0.7951 0.6134
O ×1 at 0.6697 0.5407 0.3886
O ×1 at 0.3363 0.1978 0.3888
O ×1 at 0.4102 0.6691 0.8310
O ×1 at 0.6156 0.0313 0.8307
O ×1 at 0.5093 0.4332 0.1758
O ×1 at 0.4951 0.9418 0.1732
Volume 247.8 Å³ per formula unit, formation energy -2.807 eV/atom

MnHC4O4
Space group P-1 (No. 2), 60 atoms in the conventional cell
Cell: a = 8.033 Å, b = 8.529 Å, c = 13.803 Å, α = 76.23 °, β = 81.13 °, γ = 63.16 °
Mn ×2 at 0.9689 0.8968 0.2938
Mn ×2 at 0.1842 0.4942 0.2879
Mn ×2 at 0.3163 0.7614 0.1531
H ×2 at 0.0441 0.6777 0.3344
H ×2 at 0.3259 0.5557 0.2008
H ×2 at 0.1301 0.9151 0.2061
C ×2 at 0.1210 0.8896 0.3855
C ×2 at 0.8640 0.1394 0.2688
C ×2 at 0.8298 0.9071 0.1956
C ×2 at 0.7900 0.8890 0.3910
C ×2 at 0.3448 0.4536 0.3847
C ×2 at 0.0352 0.4181 0.3789
C ×2 at 0.0424 0.5251 0.1841
C ×2 at 0.3340 0.2692 0.2688
C ×2 at 0.4731 0.7215 0.2518
C ×2 at 0.5181 0.6327 0.0788
C ×2 at 0.1692 0.7907 0.0529
C ×2 at 0.3268 0.9727 0.0970
O ×2 at 0.2104 0.8930 0.4408
O ×2 at 0.7913 0.2929 0.2544
O ×2 at 0.7405 0.9216 0.1343
O ×2 at 0.6804 0.8805 0.4529
O ×2 at 0.4481 0.4175 0.4431
O ×2 at 0.9392 0.3721 0.4363
O ×2 at 0.9626 0.5324 0.1206
O ×2 at 0.4265 0.1226 0.2625
O ×2 at 0.5768 0.6954 0.3081
O ×2 at 0.6413 0.5540 0.0293
O ×2 at 0.0866 0.8090 0.9876
O ×2 at 0.3285 0.1082 0.0642
Volume 136.4 Å³ per formula unit, formation energy -0.714 eV/atom

---

# Crystal structures (±5 kJ/mol per atom)

NiH20C8N10
Space group P2_1/c (No. 14), 78 atoms in the conventional cell
Cell: a = 6.417 Å, b = 9.001 Å, c = 11.034 Å, β = 97.51 °
Ni ×2 at 0.5000 0.5000 0.5000; neighbours 4 N at 1.85 Å
H ×4 at 0.3628 0.5236 0.8754; neighbours 1 N at 1.01 Å
H ×4 at 0.6071 0.5831 0.3008; neighbours 1 N at 1.02 Å
H ×4 at 0.0718 0.4026 0.6879; neighbours 1 C at 1.08 Å
H ×4 at 0.7863 0.8281 0.9606; neighbours 1 N at 1.01 Å
H ×4 at 0.5192 0.8268 0.4201; neighbours 1 N at 1.01 Å
H ×4 at 0.1430 0.7892 0.7838; neighbours 1 C at 1.09 Å
H ×4 at 0.1662 0.5895 0.0470; neighbours 1 C at 1.09 Å
H ×4 at 0.1222 0.5252 0.2304; neighbours 1 C at 1.09 Å
H ×4 at 0.0432 0.1577 0.5576; neighbours 1 C at 1.09 Å
H ×4 at 0.1294 0.7838 0.0309; neighbours 1 C at 1.10 Å
C ×4 at 0.0481 0.8235 0.5316; neighbours 3 H at 1.09 Å, 1 N at 1.46 Å
C ×4 at 0.4592 0.1005 0.7522; neighbours 3 N at 1.31–1.38 Å
C ×4 at 0.9668 0.3757 0.7540; neighbours 3 H at 1.08 Å, 1 N at 1.46 Å
C ×4 at 0.7600 0.7752 0.1297; neighbours 3 N at 1.32–1.39 Å
N ×4 at 0.5345 0.4953 0.3362; neighbours 1 H at 1.02 Å, 1 C at 1.31 Å, 1 Ni at 1.85 Å
N ×4 at 0.6767 0.7123 0.7350; neighbours 2 C at 1.35 Å
N ×4 at 0.4920 0.5839 0.8648; neighbours 2 H at 1.01 Å, 1 C at 1.38 Å
N ×4 at 0.2992 0.1486 0.9712; neighbours 1 H at 1.01 Å, 1 C at 1.32 Å, 1 Ni at 1.86 Å
N ×4 at 0.0843 0.3315 0.8706; neighbours 3 C at 1.39–1.46 Å
Volume 315.9 Å³ per formula unit, formation energy −444 kJ/mol

Na5Sc2Al2P5SO24
Space group P1 (No. 1), 117 atoms in the conventional cell
Cell: a = 8.583 Å, b = 8.603 Å, c = 21.819 Å, α = 90.10 °, β = 90.15 °, γ = 119.88 °
Na: neighbours 5 to 9 O at 2.22–3.04 Å
Sc: neighbours 6 O at 1.98–2.22 Å
Al: neighbours 6 O at 1.80–2.24 Å
P: neighbours 4 O at 1.51–1.56 Å
S: neighbours 4 O at 1.45–1.49 Å
O: neighbours 0 to 1 S at 1.45–1.49 Å, 0 to 1 Al at 1.80–2.24 Å, 0 to 1 P at 1.51–1.56 Å, 0 to 3 Na at 2.22–3.04 Å, 0 to 1 Sc at 1.98–2.22 Å
Volume 465.6 Å³ per formula unit, formation energy −10592 kJ/mol

ScB12
Space group Fm-3m (No. 225), 52 atoms in the conventional cell
Cell: a = 7.383 Å
Sc ×4 at 0.5000 0.5000 0.0000; neighbours 24 B at 2.74 Å
B ×48 at 0.3306 0.5000 0.3306; neighbours 5 B at 1.68–1.77 Å, 2 Sc at 2.74 Å
Volume 100.6 Å³ per formula unit, formation energy −257 kJ/mol
Same arrangement of atoms: LuB12, ErB12, ZrB12, DyB12